# Crystal structures (calculated, machine-learned potential, ±0.05 eV/atom)

Li2Mn3B3O9
Space group P1 (No. 1), 51 atoms in the conventional cell
Cell: a = 8.060 Å, b = 8.624 Å, c = 9.251 Å, α = 109.88 °, β = 91.82 °, γ = 117.60 °
Li ×1 at 0.0127 0.7124 0.4158; neighbours 4 O at 1.86–1.99 Å
Li ×1 at 0.0299 0.7221 0.7324; neighbours 4 O at 1.86–2.10 Å
Li ×1 at 0.2899 0.3104 0.9193; neighbours 4 O at 1.91–2.05 Å
Li ×1 at 0.2864 0.3071 0.2630; neighbours 4 O at 1.84–1.98 Å
Li ×1 at 0.7044 0.9803 0.5095; neighbours 4 O at 1.88–2.00 Å
Li ×1 at 0.6807 0.9854 0.1636; neighbours 4 O at 1.87–2.00 Å
Mn ×1 at 0.6217 0.6049 0.5384; neighbours 5 O at 1.89–1.98 Å
Mn ×1 at 0.6839 0.6693 0.8911; neighbours 6 O at 2.04–2.61 Å
Mn ×1 at 0.6733 0.6533 0.2169; neighbours 6 O at 2.05–2.56 Å
Mn ×1 at 0.3293 0.0011 0.3396; neighbours 5 O at 2.02–2.29 Å
Mn ×1 at 0.3448 0.0023 0.0067; neighbours 5 O at 2.03–2.24 Å
Mn ×1 at 0.4026 0.0189 0.6798; neighbours 5 O at 1.91–2.03 Å
Mn ×1 at 0.9743 0.3341 0.1019; neighbours 6 O at 2.05–2.66 Å
Mn ×1 at 0.9905 0.3666 0.7872; neighbours 5 O at 1.88–2.00 Å
Mn ×1 at 0.9946 0.3449 0.4454; neighbours 5 O at 1.99–2.19 Å
B ×1 at 0.0038 0.0151 0.0006; neighbours 3 O at 1.37–1.39 Å
B ×1 at 0.6680 0.3346 0.9328; neighbours 3 O at 1.34–1.40 Å
B ×1 at 0.6567 0.3303 0.2839; neighbours 3 O at 1.36–1.40 Å
B ×1 at 0.0052 0.9912 0.6604; neighbours 3 O at 1.37–1.40 Å
B ×1 at 0.6719 0.3294 0.6151; neighbours 3 O at 1.36–1.39 Å
B ×1 at 0.3403 0.6699 0.7216; neighbours 3 O at 1.37–1.39 Å
B ×1 at 0.3329 0.6678 0.4002; neighbours 3 O at 1.36–1.39 Å
B ×1 at 0.3345 0.6623 0.0509; neighbours 3 O at 1.37–1.39 Å
B ×1 at 0.9862 0.0012 0.3337; neighbours 3 O at 1.36–1.39 Å
O ×1 at 0.4691 0.2083 0.8916; neighbours 1 B at 1.40 Å, 2 Mn at 1.93–2.24 Å, 1 Li at 1.99 Å
O ×1 at 0.4615 0.2161 0.2464; neighbours 1 B at 1.37 Å, 1 Li at 1.89 Å, 2 Mn at 2.15 Å
O ×1 at 0.4797 0.2070 0.5889; neighbours 1 B at 1.36 Å, 2 Mn at 1.94–2.23 Å
O ×1 at 0.7435 0.5228 0.0149; neighbours 1 B at 1.34 Å, 2 Mn at 2.08–2.16 Å
O ×1 at 0.7374 0.5274 0.3676; neighbours 1 B at 1.40 Å, 2 Mn at 1.94–2.21 Å, 1 Li at 1.96 Å
O ×1 at 0.7456 0.5236 0.6618; neighbours 1 B at 1.38 Å, 2 Mn at 1.98–2.27 Å, 1 Li at 2.03 Å
O ×1 at 0.0397 0.8662 0.3069; neighbours 1 B at 1.37 Å, 1 Li at 1.86 Å, 2 Mn at 2.02–2.56 Å
O ×1 at 0.0562 0.8798 0.9383; neighbours 1 B at 1.37 Å, 1 Li at 1.86 Å, 2 Mn at 2.03–2.61 Å
O ×1 at 0.1126 0.8994 0.6318; neighbours 1 B at 1.40 Å, 2 Li at 1.93 Å, 1 Mn at 2.03 Å
O ×1 at 0.7819 0.2552 0.8823; neighbours 1 B at 1.39 Å, 2 Mn at 1.92–2.21 Å
O ×1 at 0.7744 0.2574 0.2441; neighbours 1 B at 1.36 Å, 1 Li at 1.94 Å, 2 Mn at 2.12–2.19 Å
O ×1 at 0.7972 0.2585 0.5944; neighbours 1 B at 1.39 Å, 2 Mn at 1.96–2.17 Å, 1 Li at 1.99 Å
O ×1 at 0.1389 0.5560 0.3508; neighbours 1 B at 1.36 Å, 1 Li at 1.99 Å, 2 Mn at 2.15–2.28 Å
O ×1 at 0.1454 0.5409 0.6911; neighbours 1 B at 1.39 Å, 2 Mn at 1.96–2.19 Å, 1 Li at 2.10 Å
O ×1 at 0.1400 0.5266 0.9947; neighbours 1 B at 1.39 Å, 2 Mn at 1.88–2.16 Å
O ×1 at 0.3923 0.8591 0.7846; neighbours 1 B at 1.37 Å, 2 Mn at 1.91–2.16 Å
O ×1 at 0.3943 0.8524 0.1294; neighbours 1 B at 1.37 Å, 1 Li at 2.00 Å, 2 Mn at 2.14–2.17 Å
O ×1 at 0.4188 0.8646 0.4769; neighbours 1 B at 1.39 Å, 2 Mn at 1.95–2.29 Å, 1 Li at 2.00 Å
O ×1 at 0.0909 0.1854 0.7332; neighbours 1 B at 1.37 Å, 1 Li at 1.91 Å, 1 Mn at 2.00 Å
O ×1 at 0.1191 0.1880 0.3719; neighbours 1 B at 1.36 Å, 1 Li at 1.84 Å, 1 Mn at 1.99 Å
O ×1 at 0.1403 0.2081 0.0597; neighbours 1 B at 1.39 Å, 2 Li at 1.87–1.95 Å, 1 Mn at 2.05 Å
O ×1 at 0.4497 0.5878 0.3727; neighbours 1 B at 1.39 Å, 2 Mn at 1.95–2.33 Å, 1 Li at 1.98 Å
O ×1 at 0.4719 0.6121 0.6916; neighbours 1 B at 1.37 Å, 2 Mn at 1.89–2.23 Å
O ×1 at 0.4638 0.6006 0.0270; neighbours 1 B at 1.37 Å, 1 Li at 2.05 Å, 2 Mn at 2.17 Å
O ×1 at 0.7923 0.9436 0.3206; neighbours 1 B at 1.39 Å, 2 Li at 1.89 Å, 1 Mn at 2.05 Å
O ×1 at 0.8160 0.9584 0.0051; neighbours 1 B at 1.37 Å, 1 Li at 1.87 Å, 2 Mn at 2.04–2.66 Å
O ×1 at 0.8085 0.8794 0.6117; neighbours 1 B at 1.37 Å, 1 Li at 1.88 Å, 1 Mn at 1.97 Å
Volume 174.0 Å³ per formula unit, formation energy -2.394 eV/atom

Cs2NaScF6
Space group Fm-3m (No. 225), 40 atoms in the conventional cell
Cell: a = 8.772 Å
Cs ×8 at 0.7500 0.2500 0.7500; neighbours 12 F at 3.11 Å
Na ×4 at 0.0000 0.0000 0.0000; neighbours 6 F at 2.36 Å
Sc ×4 at 0.0000 0.5000 0.0000; neighbours 6 F at 2.02 Å
F ×24 at 0.7306 0.0000 0.0000; neighbours 1 Sc at 2.02 Å, 1 Na at 2.36 Å, 4 Cs at 3.11 Å
Volume 168.8 Å³ per formula unit, formation energy -3.611 eV/atom
Same arrangement of atoms: LiTl2GaF6, Sr2GdVO6, Sr2TmReO6, K2HgScCl6

CaY2Te4
Space group P2/m (No. 10), 7 atoms in the conventional cell
Cell: a = 7.447 Å, b = 4.356 Å, c = 7.631 Å, β = 107.98 °
Ca ×1 at 0.0000 0.0000 0.0000; neighbours 6 Te at 3.09–3.15 Å, 2 Ca at 4.36 Å, 6 Y at 4.39–4.43 Å
Y ×1 at 0.5000 0.0000 0.5000; neighbours 6 Te at 3.00–3.06 Å, 6 Y at 4.31–4.36 Å, 2 Ca at 4.43 Å
Y ×1 at 0.0000 0.5000 0.5000; neighbours 6 Te at 3.07–3.09 Å, 6 Y at 4.31–4.36 Å, 4 Ca at 4.39 Å
Te ×2 at 0.2607 0.5000 0.2533; neighbours 3 Y at 3.06–3.09 Å, 2 Ca at 3.15 Å
Te ×2 at 0.7526 0.0000 0.2597; neighbours 3 Y at 3.00–3.07 Å, 1 Ca at 3.09 Å
Volume 235.4 Å³ per formula unit, formation energy -1.730 eV/atom

MgMoW3Te4S4
Space group Cm (No. 8), 26 atoms in the conventional cell
Cell: a = 5.767 Å, b = 3.329 Å, c = 38.892 Å, β = 92.71 °
Mg ×2 at 0.3463 0.0000 0.6250; neighbours 2 S at 2.72 Å
Te ×2 at 0.4102 0.5000 0.2978; neighbours 3 W at 2.69 Å
Te ×2 at 0.2894 0.5000 0.9520; neighbours 3 Mo at 2.68 Å
Te ×2 at 0.2587 0.5000 0.8557; neighbours 3 Mo at 2.68 Å
Te ×2 at 0.4411 0.5000 0.3945; neighbours 3 W at 2.69 Å
Mo ×2 at 0.4407 0.0000 0.9039; neighbours 6 Te at 2.68 Å, 6 Mo at 3.33 Å
W ×2 at 0.4769 0.5000 0.5160; neighbours 6 S at 2.44 Å
W ×2 at 0.2193 0.5000 0.7339; neighbours 6 S at 2.44 Å
W ×2 at 0.2590 0.0000 0.3461; neighbours 6 Te at 2.69 Å, 6 W at 3.33 Å
S ×2 at 0.3735 0.0000 0.6951; neighbours 3 W at 2.44 Å, 1 Mg at 2.72 Å
S ×2 at 0.3225 0.0000 0.5548; neighbours 3 W at 2.44 Å, 1 Mg at 2.73 Å
S ×2 at 0.2978 0.0000 0.4773; neighbours 3 W at 2.44 Å
S ×2 at 0.3984 0.0000 0.7727; neighbours 3 W at 2.44 Å
Volume 372.9 Å³ per formula unit, formation energy -0.413 eV/atom

Pd5Pb3
Space group C2/c (No. 15), 32 atoms in the conventional cell
Cell: a = 12.200 Å, b = 7.606 Å, c = 7.230 Å, β = 121.16 °
Pd ×8 at 0.3288 0.0857 0.4109; neighbours 5 Pb at 2.69–2.88 Å, 6 Pd at 2.89–2.97 Å
Pd ×8 at 0.5795 0.7534 0.1589; neighbours 6 Pb at 2.77–3.20 Å, 6 Pd at 2.85–2.97 Å
Pd ×4 at 0.2500 0.2500 0.0000; neighbours 6 Pb at 2.78–3.21 Å, 6 Pd at 2.85–2.92 Å
Pb ×8 at 0.6475 0.4363 0.0401; neighbours 9 Pd at 2.69–3.21 Å, 1 Pb at 3.47 Å
Pb ×4 at 0.5000 0.8883 0.7500; neighbours 10 Pd at 2.71–3.08 Å
Volume 143.5 Å³ per formula unit, formation energy -0.371 eV/atom

Na3TbTi2Nb2O12
Space group Pmc2_1 (No. 26), 40 atoms in the conventional cell
Cell: a = 15.345 Å, b = 5.387 Å, c = 5.486 Å
Na ×4 at 0.2465 0.7408 0.9905; neighbours 9 O at 2.31–2.92 Å
Na ×2 at 0.5000 0.2596 0.5441; neighbours 9 O at 2.40–3.02 Å
Tb ×2 at 0.0000 0.2605 0.5489; neighbours 9 O at 2.33–3.14 Å
Ti ×4 at 0.8720 0.7617 0.5139; neighbours 6 O at 1.83–2.16 Å
Nb ×4 at 0.3740 0.7575 0.5235; neighbours 6 O at 1.87–2.10 Å
O ×2 at 0.0000 0.8372 0.4630; neighbours 2 Ti at 2.03 Å, 3 Tb at 2.33–3.14 Å
O ×2 at 0.5000 0.8163 0.4760; neighbours 2 Nb at 1.98 Å, 3 Na at 2.40–3.02 Å
O ×4 at 0.3573 0.9464 0.1956; neighbours 2 Nb at 1.87–2.08 Å, 3 Na at 2.32–2.89 Å
O ×4 at 0.1345 0.9478 0.1872; neighbours 2 Ti at 1.83–2.06 Å, 2 Na at 2.32–2.92 Å, 1 Tb at 2.47 Å
O ×4 at 0.7530 0.3129 0.0080; neighbours 1 Ti at 1.87 Å, 1 Nb at 1.99 Å, 3 Na at 2.31–2.85 Å
O ×4 at 0.9042 0.4583 0.2731; neighbours 2 Ti at 1.92–2.16 Å, 2 Tb at 2.36–2.44 Å, 1 Na at 2.81 Å
O ×4 at 0.3907 0.4505 0.2922; neighbours 2 Nb at 1.87–2.10 Å, 3 Na at 2.40–2.67 Å
Volume 226.7 Å³ per formula unit, formation energy -3.028 eV/atom

Li4Ni3Sb5O16
Space group Cm (No. 8), 56 atoms in the conventional cell
Cell: a = 10.467 Å, b = 6.082 Å, c = 10.251 Å, β = 90.11 °
Li ×2 at 0.6654 0.0000 0.8991; neighbours 4 O at 1.93–2.06 Å
Li ×2 at 0.9884 0.0000 0.9846; neighbours 4 O at 1.76–1.99 Å
Li ×2 at 0.9967 0.0000 0.5042; neighbours 4 O at 1.93–2.09 Å
Li ×2 at 0.3211 0.0000 0.3710; neighbours 3 O at 1.91–1.98 Å
Ni ×2 at 0.8267 0.0000 0.2069; neighbours 6 O at 2.04–2.11 Å
Ni ×4 at 0.4209 0.7530 0.7238; neighbours 6 O at 2.02–2.15 Å
Sb ×4 at 0.5811 0.7520 0.2083; neighbours 6 O at 1.91–2.04 Å
Sb ×2 at 0.6785 0.0000 0.5235; neighbours 3 O at 1.95–2.09 Å
Sb ×2 at 0.1742 0.0000 0.7271; neighbours 6 O at 1.94–2.03 Å
Sb ×2 at 0.3490 0.0000 0.9790; neighbours 6 O at 1.95–2.46 Å
O ×4 at 0.5923 0.7343 0.6178; neighbours 2 Sb at 2.00–2.09 Å, 1 Li at 2.09 Å, 1 Ni at 2.10 Å
O ×2 at 0.4981 0.0000 0.3027; neighbours 1 Li at 1.98 Å, 2 Sb at 1.99 Å
O ×2 at 0.6557 0.0000 0.0999; neighbours 2 Sb at 2.03 Å, 1 Li at 2.06 Å, 1 Ni at 2.10 Å
O ×2 at 0.9997 0.0000 0.3106; neighbours 1 Li at 1.98 Å, 2 Sb at 2.04 Å, 1 Ni at 2.10 Å
O ×2 at 0.0101 0.0000 0.8145; neighbours 1 Li at 1.76 Å, 1 Sb at 1.94 Å, 2 Ni at 2.02 Å
O ×4 at 0.7356 0.7570 0.3074; neighbours 1 Sb at 1.91 Å, 1 Li at 1.91 Å, 1 Ni at 2.04 Å
O ×2 at 0.1441 0.0000 0.0960; neighbours 1 Li at 1.99 Å, 3 Sb at 2.03–2.46 Å
O ×2 at 0.8447 0.0000 0.6100; neighbours 1 Li at 1.93 Å, 1 Sb at 1.95 Å, 2 Ni at 2.09 Å
O ×4 at 0.2581 0.7803 0.8499; neighbours 1 Li at 2.03 Å, 2 Sb at 2.03–2.11 Å, 1 Ni at 2.15 Å
O ×2 at 0.3299 0.0000 0.6241; neighbours 1 Sb at 1.94 Å, 2 Ni at 2.05 Å
O ×4 at 0.4270 0.7337 0.0943; neighbours 1 Li at 1.92 Å, 2 Sb at 1.99–2.16 Å, 1 Ni at 2.11 Å
O ×2 at 0.4870 0.0000 0.8515; neighbours 1 Li at 1.93 Å, 1 Sb at 1.95 Å, 2 Ni at 2.11 Å
Volume 326.3 Å³ per formula unit, formation energy -1.662 eV/atom

NdAgSn
Space group P-3m1 (No. 164), 6 atoms in the conventional cell
Cell: a = 4.825 Å, c = 7.446 Å
Nd ×2 at 0.0000 0.0000 0.7648; neighbours 6 Ag at 3.22–3.36 Å, 6 Sn at 3.24–3.61 Å, 8 Nd at 3.50–4.83 Å
Ag ×2 at 0.6667 0.3333 0.0177; neighbours 3 Ag at 2.80 Å, 6 Nd at 3.22–3.36 Å, 1 Sn at 3.27 Å
Sn ×2 at 0.3333 0.6667 0.5427; neighbours 3 Sn at 2.86 Å, 6 Nd at 3.24–3.61 Å, 1 Ag at 3.27 Å
Volume 75.1 Å³ per formula unit, formation energy -0.404 eV/atom
Same arrangement of atoms: CeAgPb, ZrCuGa, LaAgPb, SmAgSn